# Polymorphs of Mg3Tb (calculated, ±3 kJ/mol)

A) P6_3/mmc, 98.8 Å³ per formula unit, relative energy 0.9 kJ/mol
   Tb: 12 Mg at 3.24–3.32 Å, 6 Tb at 4.63 Å
   Mg: 8 Mg at 3.19–3.40 Å, 4 Tb at 3.24–3.32 Å
B) Fm-3m, 96.4 Å³ per formula unit, relative energy 0.0 kJ/mol
   Tb: 14 Mg at 3.15–3.64 Å
   Mg: 4 Mg at 3.15 Å, 4 Tb at 3.15 Å
   Mg: 8 Mg at 3.15 Å, 6 Tb at 3.64 Å